Relaxed crystal structures (computed, ±5 kJ/mol per atom)

### FeAg3
Space group P6_3/mmc (No. 194), 8 atoms in the conventional cell
Cell: a = 5.657 Å, c = 4.622 Å
Fe ×2 at 0.6667 0.3333 0.2500; neighbours 12 Ag at 2.82 Å
Ag ×6 at 0.3368 0.1684 0.7500; neighbours 8 Ag at 2.80–2.86 Å, 4 Fe at 2.82 Å
Volume 64.0 Å³ per formula unit, formation energy 116 kJ/mol

---

### KAg2FeV2O8
Space group P-3 (No. 147), 14 atoms in the conventional cell
Cell: a = 5.465 Å, c = 7.209 Å
K ×1 at 0.0000 0.0000 0.0000; neighbours 12 O at 2.92–3.16 Å
V ×2 at 0.3333 0.6667 0.2605; neighbours 4 O at 1.65–1.74 Å
Fe ×1 at 0.0000 0.0000 0.5000; neighbours 6 O at 2.00 Å
Ag ×2 at 0.3333 0.6667 0.7060; neighbours 4 O at 2.32–2.35 Å
O ×2 at 0.3333 0.6667 0.0317; neighbours 1 V at 1.65 Å, 1 Ag at 2.35 Å, 3 K at 3.16 Å
O ×6 at 0.0859 0.7564 0.3373; neighbours 1 V at 1.74 Å, 1 Fe at 2.00 Å, 1 Ag at 2.32 Å, 1 K at 2.92 Å
Volume 186.5 Å³ per formula unit, formation energy -2490 kJ/mol


Relaxed crystal structures (±0.03 eV/atom)

AgLa3Fe4O12
Space group Pm (No. 6), 20 atoms in the conventional cell
Cell: a = 5.425 Å, b = 7.720 Å, c = 5.469 Å, β = 90.31 °
La ×1 at 0.0124 0.0000 0.9943; neighbours 12 O at 2.47–3.09 Å
La ×1 at 0.4856 0.5000 0.4967; neighbours 12 O at 2.44–3.03 Å
La ×1 at 0.9909 0.5000 0.9969; neighbours 12 O at 2.46–3.02 Å
Fe ×2 at 0.9973 0.2436 0.4981; neighbours 6 O at 1.91–2.00 Å
Fe ×2 at 0.5014 0.7556 0.0009; neighbours 6 O at 1.92–2.00 Å
Ag ×1 at 0.5040 0.0000 0.5037; neighbours 4 O at 2.43–2.58 Å
O ×1 at 0.9750 0.0000 0.4434; neighbours 2 Fe at 1.91 Å, 2 La at 2.47–3.02 Å, 1 Ag at 2.58 Å
O ×1 at 0.5141 0.0000 0.0599; neighbours 2 Fe at 1.92 Å, 1 Ag at 2.43 Å, 2 La at 2.73 Å
O ×1 at 0.0200 0.5000 0.5481; neighbours 2 Fe at 2.00 Å, 4 La at 2.46–3.02 Å
O ×1 at 0.4848 0.5000 0.9431; neighbours 2 Fe at 2.00 Å, 4 La at 2.44–3.03 Å
O ×2 at 0.7763 0.2391 0.7795; neighbours 2 Fe at 1.93–1.96 Å, 3 La at 2.53–2.98 Å
O ×2 at 0.2638 0.7805 0.7422; neighbours 2 Fe at 1.92–1.97 Å, 1 Ag at 2.51 Å, 3 La at 2.58–2.97 Å
O ×2 at 0.2310 0.7234 0.2280; neighbours 2 Fe at 1.94–1.97 Å, 3 La at 2.50–2.75 Å
O ×2 at 0.7369 0.2963 0.2582; neighbours 2 Fe at 1.94–1.97 Å, 3 La at 2.46–3.09 Å
Volume 229.1 Å³ per formula unit, formation energy -2.320 eV/atom

---

AgMgFeO2
Space group R3m (No. 160), 15 atoms in the conventional cell
Cell: a = 3.036 Å, c = 23.727 Å
Mg ×3 at 0.6667 0.3333 0.0777; neighbours 3 O at 2.03 Å
Fe ×3 at 0.3333 0.6667 0.1843; neighbours 6 O at 1.93–2.31 Å
Ag ×3 at 0.6667 0.3333 0.3159; neighbours 1 O at 2.32 Å
O ×3 at 0.6667 0.3333 0.2181; neighbours 3 Fe at 1.93 Å, 1 Ag at 2.32 Å
O ×3 at 0.0000 0.0000 0.1206; neighbours 3 Mg at 2.03 Å, 3 Fe at 2.31 Å
Volume 63.1 Å³ per formula unit, formation energy -1.373 eV/atom
Same arrangement of atoms: MgFeAuO2, AgMgNiO2